# Relaxed crystal structures (calculated, ±5 kJ/mol per atom)

### CaAl12Si4O27
Space group P-3 (No. 147), 44 atoms in the conventional cell
Cell: a = 7.205 Å, c = 8.573 Å
Ca ×1; neighbours 12 O at 2.55–2.90 Å
Al ×6; neighbours 6 O at 1.83–2.11 Å
Al ×6; neighbours 6 O at 1.77–1.96 Å
Si ×2; neighbours 4 O at 1.62–1.69 Å
Si ×2; neighbours 6 O at 1.71–1.85 Å
O ×6; neighbours 1 Si at 1.85 Å, 3 Al at 1.91–1.96 Å, 1 Ca at 2.90 Å
O ×6; neighbours 1 Si at 1.71 Å, 2 Al at 1.83 Å
O ×6; neighbours 1 Si at 1.62 Å, 2 Al at 1.90–1.95 Å
O ×6; neighbours 3 Al at 1.77–1.88 Å, 1 Ca at 2.55 Å
O ×2; neighbours 1 Si at 1.69 Å, 3 Al at 1.94 Å
O ×1; neighbours 6 Al at 2.11 Å
Volume 385.4 Å³ per formula unit, formation energy -14454 kJ/mol

### Er2Fe17H3
Space group P6_3/mmc (No. 194), 44 atoms in the conventional cell
Cell: a = 8.527 Å, c = 8.252 Å
Er ×2; neighbours 3 H at 2.49 Å, 20 Fe at 2.93–3.21 Å
Er ×2; neighbours 3 H at 2.43 Å, 12 Fe at 3.03–3.11 Å
Fe ×12; neighbours 1 H at 1.81 Å, 10 Fe at 2.39–2.72 Å, 2 Er at 3.03–3.09 Å
Fe ×4; neighbours 13 Fe at 2.38–2.72 Å, 1 Er at 2.93 Å
Fe ×12; neighbours 1 H at 1.92 Å, 9 Fe at 2.47–2.67 Å, 2 Er at 3.11 Å
Fe ×6; neighbours 10 Fe at 2.44–2.61 Å, 2 Er at 3.21 Å
H ×6; neighbours 4 Fe at 1.81–1.92 Å, 2 Er at 2.43–2.49 Å
Volume 259.8 Å³ per formula unit, formation energy -75 kJ/mol

### TlH5P2O8
Space group P-1 (No. 2), 32 atoms in the conventional cell
Cell: a = 6.339 Å, b = 6.439 Å, c = 9.611 Å, α = 80.34 °, β = 79.35 °, γ = 74.72 °
Tl ×1; neighbours 4 O at 2.89–2.95 Å
Tl ×1; neighbours 4 O at 2.81–2.99 Å
P ×2; neighbours 4 O at 1.50–1.58 Å
P ×2; neighbours 4 O at 1.49–1.56 Å
H ×2; neighbours 1 O at 0.99 Å
H ×2; neighbours 1 O at 1.00 Å
H ×2; neighbours 1 O at 1.00 Å
H ×2; neighbours 1 O at 1.02 Å
H ×2; neighbours 1 O at 1.04 Å
O ×2; neighbours 1 P at 1.49 Å
O ×2; neighbours 1 P at 1.51 Å
O ×2; neighbours 1 H at 1.00 Å, 1 P at 1.56 Å
O ×2; neighbours 1 H at 0.99 Å, 1 P at 1.57 Å
O ×2; neighbours 1 H at 1.00 Å, 1 P at 1.58 Å, 1 Tl at 2.99 Å
O ×2; neighbours 1 H at 1.02 Å, 1 P at 1.56 Å, 1 Tl at 2.95 Å
O ×2; neighbours 1 P at 1.50 Å, 1 Tl at 2.81 Å
O ×2; neighbours 1 H at 1.04 Å, 1 P at 1.55 Å, 1 Tl at 2.89 Å
Volume 184.5 Å³ per formula unit, formation energy -2652 kJ/mol

### TbZn
Space group Pm-3m (No. 221), 2 atoms in the conventional cell
Cell: a = 3.555 Å
Tb ×1; neighbours 8 Zn at 3.08 Å, 6 Tb at 3.56 Å
Zn ×1; neighbours 8 Tb at 3.08 Å
Volume 44.9 Å³ per formula unit, formation energy -70 kJ/mol

### RbMg14HfO15
Space group Pm (No. 6), 31 atoms in the conventional cell
Cell: a = 7.727 Å, b = 4.071 Å, c = 12.346 Å, β = 91.78 °
Rb ×1; neighbours 4 O at 2.71–2.95 Å
Hf ×1; neighbours 5 O at 1.99–2.17 Å
Mg ×1; neighbours 5 O at 2.09–2.13 Å
Mg ×1; neighbours 5 O at 1.96–2.04 Å
Mg ×1; neighbours 4 O at 1.88–2.12 Å
Mg ×1; neighbours 5 O at 1.90–2.11 Å
Mg ×1; neighbours 5 O at 1.98–2.04 Å
Mg ×1; neighbours 5 O at 1.99–2.06 Å
Mg ×1; neighbours 3 O at 2.12 Å
Mg ×1; neighbours 5 O at 2.02–2.14 Å
Mg ×1; neighbours 5 O at 2.03–2.13 Å
Mg ×1; neighbours 5 O at 1.98–2.04 Å
Mg ×1; neighbours 4 O at 2.04–2.18 Å
Mg ×1; neighbours 4 O at 2.04–2.20 Å
Mg ×1; neighbours 5 O at 1.99–2.17 Å
Mg ×1; neighbours 5 O at 2.01–2.13 Å
O ×1; neighbours 4 Mg at 2.04–2.20 Å, 1 Hf at 2.17 Å
O ×1; neighbours 5 Mg at 2.09–2.13 Å
O ×1; neighbours 5 Mg at 1.96–2.04 Å
O ×1; neighbours 5 Mg at 2.02–2.12 Å
O ×1; neighbours 5 Mg at 2.02–2.13 Å
O ×1; neighbours 5 Mg at 1.99–2.04 Å
O ×1; neighbours 5 Mg at 1.98–2.04 Å
O ×1; neighbours 3 Mg at 1.88–2.05 Å, 2 Rb at 2.71 Å
O ×1; neighbours 2 Mg at 2.11–2.14 Å, 2 Hf at 2.12 Å
O ×1; neighbours 5 Mg at 2.03–2.13 Å
O ×1; neighbours 5 Mg at 1.98–2.04 Å
O ×1; neighbours 1 Hf at 2.00 Å, 3 Mg at 2.12–2.17 Å, 1 Rb at 2.95 Å
O ×1; neighbours 1 Hf at 1.99 Å, 3 Mg at 2.08–2.11 Å, 1 Rb at 2.87 Å
O ×1; neighbours 5 Mg at 2.00–2.10 Å
O ×1; neighbours 5 Mg at 2.00–2.13 Å
Volume 388.2 Å³ per formula unit, formation energy -8233 kJ/mol

### Mn5Fe4O12
Space group P-1 (No. 2), 42 atoms in the conventional cell
Cell: a = 5.922 Å, b = 6.042 Å, c = 14.725 Å, α = 91.60 °, β = 90.30 °, γ = 118.98 °
Mn ×2; neighbours 4 O at 2.02–2.04 Å
Mn ×2; neighbours 4 O at 2.00–2.04 Å
Mn ×2; neighbours 4 O at 2.00–2.04 Å
Mn ×2; neighbours 6 O at 1.95–2.19 Å
Mn ×1; neighbours 6 O at 1.92–2.21 Å
Mn ×1; neighbours 6 O at 1.92–2.19 Å
Fe ×2; neighbours 6 O at 1.98–2.06 Å
Fe ×2; neighbours 6 O at 1.98–2.06 Å
Fe ×1; neighbours 6 O at 1.99–2.05 Å
Fe ×2; neighbours 6 O at 2.02–2.03 Å
Fe ×1; neighbours 6 O at 2.00–2.04 Å
O ×2; neighbours 3 Mn at 1.92–2.21 Å, 1 Fe at 2.00 Å
O ×2; neighbours 2 Fe at 1.98 Å, 2 Mn at 2.00–2.18 Å
O ×2; neighbours 2 Fe at 1.98 Å, 2 Mn at 2.00–2.19 Å
O ×2; neighbours 2 Mn at 1.95–2.04 Å, 2 Fe at 2.03–2.06 Å
O ×2; neighbours 2 Mn at 1.95–2.04 Å, 2 Fe at 2.03–2.06 Å
O ×2; neighbours 3 Mn at 1.92–2.19 Å, 1 Fe at 2.00 Å
O ×2; neighbours 2 Mn at 1.96–2.04 Å, 2 Fe at 2.04 Å
O ×2; neighbours 2 Mn at 1.95–2.04 Å, 2 Fe at 2.03–2.05 Å
O ×2; neighbours 2 Mn at 1.95–2.04 Å, 2 Fe at 2.03–2.06 Å
O ×2; neighbours 2 Mn at 1.96–2.04 Å, 2 Fe at 2.04 Å
O ×2; neighbours 3 Fe at 2.02 Å, 1 Mn at 2.02 Å
O ×2; neighbours 3 Fe at 2.02 Å, 1 Mn at 2.02 Å
Volume 230.3 Å³ per formula unit, formation energy -3900 kJ/mol

### MgV6O5F19
Space group P1 (No. 1), 31 atoms in the conventional cell
Cell: a = 5.237 Å, b = 5.299 Å, c = 14.346 Å, α = 79.53 °, β = 89.80 °, γ = 89.32 °
Mg ×1; neighbours 5 F at 1.86–2.01 Å
V ×1; neighbours 5 F at 1.69–1.89 Å, 1 O at 1.93 Å
V ×1; neighbours 2 O at 1.59–2.16 Å, 4 F at 1.73–2.22 Å
V ×1; neighbours 2 O at 1.63–1.69 Å, 4 F at 1.73–2.20 Å
V ×1; neighbours 1 O at 1.65 Å, 5 F at 1.76–2.14 Å
V ×1; neighbours 2 O at 1.59–2.13 Å, 4 F at 1.73–2.25 Å
V ×1; neighbours 4 F at 1.69–2.00 Å, 2 O at 1.85–2.02 Å
O ×1; neighbours 2 V at 1.69–1.85 Å
O ×1; neighbours 2 V at 1.65–1.93 Å
O ×1; neighbours 2 V at 1.59–2.16 Å
O ×1; neighbours 2 V at 1.63–2.02 Å
O ×1; neighbours 2 V at 1.59–2.13 Å
F ×1; neighbours 2 V at 1.85–2.20 Å
F ×1; neighbours 1 V at 1.69 Å
F ×1; neighbours 1 V at 1.74 Å
F ×1; neighbours 1 V at 1.87 Å, 1 Mg at 1.95 Å
F ×1; neighbours 1 V at 1.73 Å
F ×1; neighbours 1 V at 1.73 Å
F ×1; neighbours 1 Mg at 1.86 Å, 1 V at 1.94 Å
F ×1; neighbours 2 V at 1.89–1.96 Å
F ×1; neighbours 2 V at 1.88–1.96 Å
F ×1; neighbours 2 V at 1.78–2.22 Å
F ×1; neighbours 2 V at 2.00–2.18 Å, 1 Mg at 2.01 Å
F ×1; neighbours 1 V at 1.76 Å
F ×1; neighbours 1 V at 1.74 Å
F ×1; neighbours 1 V at 1.85 Å, 1 Mg at 1.99 Å
F ×1; neighbours 1 V at 1.73 Å
F ×1; neighbours 1 V at 1.69 Å
F ×1; neighbours 1 V at 1.88 Å, 1 Mg at 1.90 Å
F ×1; neighbours 2 V at 1.86–2.14 Å
F ×1; neighbours 2 V at 1.78–2.25 Å
Volume 391.5 Å³ per formula unit, formation energy -8365 kJ/mol

### Na2YNbSiP2O12
Space group Cc (No. 9), 228 atoms in the conventional cell
Cell: a = 15.459 Å, b = 8.947 Å, c = 22.320 Å, β = 90.02 °
Na ×4; neighbours 8 O at 2.23–2.93 Å
Na ×4; neighbours 8 O at 2.27–3.02 Å
Na ×4; neighbours 7 O at 2.30–2.86 Å
Na ×4; neighbours 6 O at 2.36–2.95 Å
Na ×4; neighbours 6 O at 2.35–3.00 Å
Na ×4; neighbours 7 O at 2.43–2.87 Å
Y ×4; neighbours 6 O at 2.09–2.32 Å
Y ×4; neighbours 6 O at 2.15–2.28 Å
Y ×4; neighbours 6 O at 2.08–2.31 Å
Nb ×4; neighbours 6 O at 1.92–2.11 Å
Nb ×4; neighbours 6 O at 1.90–2.08 Å
Nb ×4; neighbours 6 O at 1.88–2.20 Å
Si ×4; neighbours 4 O at 1.57–1.69 Å
Si ×4; neighbours 4 O at 1.57–1.70 Å
Si ×4; neighbours 4 O at 1.57–1.73 Å
P ×4; neighbours 4 O at 1.49–1.60 Å
P ×4; neighbours 4 O at 1.49–1.60 Å
P ×4; neighbours 4 O at 1.49–1.57 Å
P ×4; neighbours 4 O at 1.48–1.59 Å
P ×4; neighbours 4 O at 1.49–1.59 Å
P ×4; neighbours 4 O at 1.50–1.56 Å
O ×4; neighbours 1 P at 1.50 Å, 1 Y at 2.20 Å, 2 Na at 2.30–2.92 Å
O ×4; neighbours 1 P at 1.52 Å, 1 Y at 2.25 Å, 1 Na at 2.27 Å
O ×4; neighbours 1 Si at 1.57 Å, 1 Y at 2.09 Å, 1 Na at 2.37 Å
O ×4; neighbours 1 Si at 1.65 Å, 1 Nb at 1.96 Å, 1 Na at 2.43 Å
O ×4; neighbours 1 P at 1.60 Å, 1 Nb at 1.95 Å
O ×4; neighbours 1 P at 1.60 Å, 1 Nb at 1.97 Å, 1 Na at 2.81 Å
O ×4; neighbours 1 P at 1.49 Å, 1 Y at 2.18 Å, 1 Na at 2.70 Å
O ×4; neighbours 1 Si at 1.57 Å, 1 Y at 2.15 Å, 1 Na at 2.28 Å
O ×4; neighbours 1 P at 1.48 Å, 1 Y at 2.15 Å
O ×4; neighbours 1 P at 1.59 Å, 1 Nb at 1.93 Å
O ×4; neighbours 1 Si at 1.70 Å, 1 Nb at 1.90 Å
O ×4; neighbours 1 P at 1.57 Å, 1 Nb at 2.00 Å, 1 Na at 3.02 Å
O ×4; neighbours 1 P at 1.49 Å, 1 Y at 2.19 Å
O ×4; neighbours 1 P at 1.50 Å, 1 Y at 2.27 Å, 1 Na at 2.43 Å
O ×4; neighbours 1 Si at 1.57 Å, 1 Y at 2.08 Å, 1 Na at 2.86 Å
O ×4; neighbours 1 Si at 1.73 Å, 1 Nb at 1.89 Å, 2 Na at 2.57–3.00 Å
O ×4; neighbours 1 P at 1.56 Å, 1 Nb at 2.06 Å, 1 Na at 2.47 Å
O ×4; neighbours 1 P at 1.59 Å, 1 Nb at 1.94 Å
O ×4; neighbours 1 Si at 1.59 Å, 1 Y at 2.16 Å, 2 Na at 2.45–2.50 Å
O ×4; neighbours 1 P at 1.51 Å, 1 Y at 2.19 Å, 2 Na at 2.50–2.95 Å
O ×4; neighbours 1 P at 1.51 Å, 1 Y at 2.32 Å, 2 Na at 2.35–2.56 Å
O ×4; neighbours 1 P at 1.56 Å, 1 Nb at 2.09 Å, 2 Na at 2.42–2.52 Å
O ×4; neighbours 1 Si at 1.66 Å, 1 Nb at 1.92 Å, 1 Na at 2.45 Å
O ×4; neighbours 1 P at 1.55 Å, 1 Nb at 2.11 Å, 2 Na at 2.36–2.45 Å
O ×4; neighbours 1 Si at 1.60 Å, 2 Na at 2.23–2.37 Å, 1 Y at 2.23 Å
O ×4; neighbours 1 P at 1.49 Å, 1 Y at 2.28 Å, 1 Na at 2.87 Å
O ×4; neighbours 1 P at 1.49 Å, 1 Y at 2.19 Å
O ×4; neighbours 1 P at 1.55 Å, 1 Nb at 2.02 Å, 1 Na at 2.70 Å
O ×4; neighbours 1 P at 1.56 Å, 1 Nb at 2.08 Å, 2 Na at 2.31–2.53 Å
O ×4; neighbours 1 Si at 1.64 Å, 1 Nb at 1.98 Å, 1 Na at 2.35 Å
O ×4; neighbours 1 P at 1.52 Å, 1 Y at 2.31 Å, 2 Na at 2.53 Å
O ×4; neighbours 1 Si at 1.60 Å, 1 Y at 2.21 Å, 2 Na at 2.27–2.71 Å
O ×4; neighbours 1 P at 1.51 Å, 1 Y at 2.24 Å, 1 Na at 2.43 Å
O ×4; neighbours 1 P at 1.55 Å, 1 Nb at 2.20 Å, 2 Na at 2.27–2.44 Å
O ×4; neighbours 1 P at 1.55 Å, 1 Nb at 2.08 Å, 1 Na at 2.65 Å
O ×4; neighbours 1 Si at 1.69 Å, 1 Nb at 1.88 Å, 2 Na at 2.48–2.93 Å
Volume 257.3 Å³ per formula unit, formation energy -5280 kJ/mol